Crystal structures (calculated, ±0.05 eV per atom)

Cu4P3O12
Space group P-1 (No. 2), 38 atoms in the conventional cell
Cell: a = 7.314 Å, b = 7.807 Å, c = 9.353 Å, α = 69.75 °, β = 67.27 °, γ = 88.30 °
Cu ×2 at 0.3437 0.4705 0.9233; neighbours 5 O at 1.91–2.34 Å
Cu ×2 at 0.9815 0.6225 0.7134; neighbours 5 O at 1.78–2.20 Å
Cu ×2 at 0.3656 0.0990 0.9059; neighbours 5 O at 1.89–2.25 Å
Cu ×2 at 0.5538 0.1950 0.4769; neighbours 5 O at 1.88–2.40 Å
P ×2 at 0.3134 0.5463 0.3868; neighbours 4 O at 1.50–1.55 Å
P ×2 at 0.3524 0.1445 0.2531; neighbours 4 O at 1.53–1.55 Å
P ×2 at 0.0729 0.7503 0.9466; neighbours 4 O at 1.48–1.58 Å
O ×2 at 0.7433 0.3275 0.5113; neighbours 1 P at 1.54 Å, 2 Cu at 1.94–2.20 Å
O ×2 at 0.1770 0.9218 0.9266; neighbours 1 P at 1.48 Å, 1 Cu at 1.89 Å
O ×2 at 0.8720 0.4796 0.6477; neighbours 1 P at 1.54 Å, 1 Cu at 1.78 Å
O ×2 at 0.4897 0.6508 0.2189; neighbours 1 P at 1.55 Å, 2 Cu at 1.92–1.97 Å
O ×2 at 0.8437 0.7423 0.0199; neighbours 1 P at 1.54 Å, 2 Cu at 1.97–2.01 Å
O ×2 at 0.8549 0.2694 0.2284; neighbours 1 P at 1.58 Å, 2 Cu at 1.82–2.40 Å
O ×2 at 0.5639 0.9397 0.6119; neighbours 1 P at 1.55 Å, 2 Cu at 1.94–1.97 Å
O ×2 at 0.8720 0.8452 0.6595; neighbours 1 P at 1.54 Å, 1 Cu at 1.88 Å
O ×2 at 0.1287 0.5748 0.0563; neighbours 1 P at 1.55 Å, 2 Cu at 1.95–2.02 Å
O ×2 at 0.5474 0.6608 0.8623; neighbours 1 P at 1.53 Å, 2 Cu at 1.91–2.34 Å
O ×2 at 0.6327 0.6331 0.5220; neighbours 1 P at 1.50 Å, 1 Cu at 1.88 Å
O ×2 at 0.6076 0.9813 0.8478; neighbours 1 P at 1.53 Å, 2 Cu at 1.94–2.25 Å
Volume 229.4 Å³ per formula unit, formation energy -32.24 eV per formula unit

CaSnS3
Space group P1 (No. 1), 20 atoms in the conventional cell
Cell: a = 6.018 Å, b = 8.823 Å, c = 8.838 Å, α = 90.23 °, β = 91.77 °, γ = 90.84 °
Ca ×1 at 0.0404 0.9650 0.4524; neighbours 7 S at 2.79–3.15 Å
Ca ×1 at 0.0320 0.0225 0.9766; neighbours 8 S at 2.78–3.26 Å
Ca ×1 at 0.0568 0.4466 0.5377; neighbours 7 S at 2.81–3.56 Å
Ca ×1 at 0.0615 0.5124 0.0376; neighbours 7 S at 2.81–3.23 Å
Sn ×1 at 0.6440 0.2496 0.2589; neighbours 5 S at 2.42–2.47 Å
Sn ×1 at 0.5500 0.7577 0.2394; neighbours 5 S at 2.39–2.58 Å
Sn ×1 at 0.5507 0.2565 0.7651; neighbours 5 S at 2.38–2.55 Å
Sn ×1 at 0.4938 0.7631 0.7328; neighbours 5 S at 2.35–2.58 Å
S ×1 at 0.5458 0.0064 0.3782; neighbours 2 Sn at 2.47–2.51 Å, 2 Ca at 3.06–3.15 Å
S ×1 at 0.3135 0.0256 0.7085; neighbours 2 Sn at 2.51–2.58 Å, 2 Ca at 2.80–2.96 Å
S ×1 at 0.5500 0.4914 0.1373; neighbours 2 Sn at 2.46–2.51 Å, 2 Ca at 3.05–3.23 Å
S ×1 at 0.3434 0.4947 0.7904; neighbours 2 Sn at 2.47–2.58 Å, 2 Ca at 2.81 Å
S ×1 at 0.0471 0.2500 0.2649; neighbours 1 Sn at 2.42 Å, 4 Ca at 2.96–3.24 Å
S ×1 at 0.9400 0.7813 0.2005; neighbours 1 Sn at 2.39 Å, 3 Ca at 2.79–2.97 Å
S ×1 at 0.9431 0.2825 0.8008; neighbours 1 Sn at 2.38 Å, 3 Ca at 2.82–2.97 Å
S ×1 at 0.8840 0.7798 0.7264; neighbours 1 Sn at 2.35 Å, 3 Ca at 3.09–3.56 Å
S ×1 at 0.5719 0.3713 0.5020; neighbours 2 Sn at 2.45–2.55 Å, 2 Ca at 2.99–3.20 Å
S ×1 at 0.3312 0.7859 0.9988; neighbours 2 Sn at 2.48–2.58 Å, 2 Ca at 2.78–2.92 Å
S ×1 at 0.3161 0.7057 0.4732; neighbours 2 Sn at 2.55–2.58 Å, 2 Ca at 2.82–2.85 Å
S ×1 at 0.5215 0.1308 0.0188; neighbours 2 Sn at 2.45–2.52 Å, 2 Ca at 3.09–3.26 Å
Volume 117.2 Å³ per formula unit, formation energy -5.57 eV per formula unit

NbHO3
Space group P1 (No. 1), 20 atoms in the conventional cell
Cell: a = 6.384 Å, b = 6.416 Å, c = 6.687 Å, α = 108.93 °, β = 108.43 °, γ = 104.31 °
Nb ×1 at 0.6429 0.1530 0.0357; neighbours 5 O at 1.78–2.26 Å, 2 H at 1.78–1.97 Å
Nb ×1 at 0.1550 0.6540 0.0516; neighbours 6 O at 1.74–2.25 Å
Nb ×1 at 0.2125 0.1383 0.5893; neighbours 6 O at 1.78–2.77 Å, 1 H at 1.87 Å
Nb ×1 at 0.6354 0.5974 0.5086; neighbours 7 O at 1.87–2.23 Å
H ×1 at 0.3498 0.2090 0.9071; neighbours 2 Nb at 1.87–1.97 Å
H ×1 at 0.7709 0.9747 0.1492; neighbours 1 Nb at 1.78 Å
H ×1 at 0.8781 0.2428 0.6997; neighbours 1 O at 0.97 Å
H ×1 at 0.7722 0.7453 0.9638; neighbours 1 O at 0.98 Å
O ×1 at 0.3314 0.8449 0.9810; neighbours 2 Nb at 1.74–2.26 Å
O ×1 at 0.5345 0.8746 0.7122; neighbours 1 O at 1.47 Å, 2 Nb at 2.07–2.23 Å
O ×1 at 0.3719 0.4014 0.5795; neighbours 2 Nb at 1.78–2.12 Å
O ×1 at 0.9484 0.6829 0.5113; neighbours 1 O at 1.47 Å, 2 Nb at 1.93–2.77 Å
O ×1 at 0.0388 0.3443 0.7348; neighbours 1 H at 0.97 Å, 2 Nb at 2.12 Å
O ×1 at 0.6060 0.2903 0.3183; neighbours 2 Nb at 1.89–1.93 Å
O ×1 at 0.9136 0.9082 0.5984; neighbours 1 O at 1.47 Å, 2 Nb at 2.07–2.14 Å
O ×1 at 0.1343 0.8961 0.3006; neighbours 2 Nb at 1.86–1.94 Å
O ×1 at 0.4204 0.6151 0.2552; neighbours 2 Nb at 1.87–1.94 Å
O ×1 at 0.5490 0.0925 0.6803; neighbours 1 O at 1.47 Å, 2 Nb at 2.13–2.16 Å
O ×1 at 0.8209 0.6498 0.8541; neighbours 1 H at 0.98 Å, 2 Nb at 2.10 Å
O ×1 at 0.9216 0.3696 0.1046; neighbours 2 Nb at 1.78–2.25 Å
Volume 56.6 Å³ per formula unit, formation energy -8.69 eV per formula unit